Crystal structure (computed, ±0.03 eV per atom)

CuLa2SbS5
Space group Ima2 (No. 46), 36 atoms in the conventional cell
Cell: a = 13.213 Å, b = 7.528 Å, c = 7.634 Å
La ×4 at 0.0000 0.5000 0.2203; neighbours 10 S at 3.07–3.30 Å
La ×4 at 0.2500 0.1336 0.3290; neighbours 8 S at 2.87–3.16 Å
Cu ×4 at 0.0000 0.5000 0.6815; neighbours 4 S at 2.23–2.41 Å
Sb ×4 at 0.2500 0.8287 0.9974; neighbours 3 S at 2.45 Å
S ×8 at 0.1020 0.6608 0.8906; neighbours 1 Cu at 2.41 Å, 1 Sb at 2.47 Å, 3 La at 2.99–3.17 Å
S ×8 at 0.3945 0.1837 0.0437; neighbours 1 Cu at 2.23 Å, 4 La at 2.87–3.15 Å
S ×4 at 0.2500 0.9907 0.7185; neighbours 1 Sb at 2.45 Å, 4 La at 2.95–3.30 Å
Volume 189.8 Å³ per formula unit, formation energy -13.94 eV per formula unit